Crystal structures (computed, ±5 kJ/mol per atom)

PmHo3
Space group I4/mmm (No. 139), 8 atoms in the conventional cell
Cell: a = 4.971 Å, c = 9.930 Å
Pm ×2 at 0.0000 0.0000 0.0000
Ho ×4 at 0.0000 0.5000 0.2500
Ho ×2 at 0.0000 0.0000 0.5000
Volume 122.7 Å³ per formula unit, formation energy 11 kJ/mol

MnIn2Se2S2
Space group R3m (No. 160), 21 atoms in the conventional cell
Cell: a = 4.022 Å, c = 36.610 Å
Mn ×3 at 0.0000 0.0000 0.2203
In ×3 at 0.6667 0.3333 0.3314
In ×3 at 0.6667 0.3333 0.1109
Se ×3 at 0.6667 0.3333 0.0407
Se ×3 at 0.0000 0.0000 0.2946
S ×3 at 0.0000 0.0000 0.1342
S ×3 at 0.6667 0.3333 0.2052
Volume 171.0 Å³ per formula unit, formation energy −497 kJ/mol

MoIr3
Space group P6_3/mmc (No. 194), 8 atoms in the conventional cell
Cell: a = 5.475 Å, c = 4.378 Å
Mo ×2 at 0.3333 0.6667 0.2500
Ir ×6 at 0.8338 0.6675 0.2500
Volume 56.8 Å³ per formula unit, formation energy −130 kJ/mol

Li2MgH2N2
Space group Pbcn (No. 60), 28 atoms in the conventional cell
Cell: a = 5.056 Å, b = 9.607 Å, c = 5.152 Å
Li ×4 at 0.5000 0.2527 0.7500
Li ×4 at 0.0000 0.5105 0.7500
Mg ×4 at 0.0000 0.2381 0.7500
H ×8 at 0.3382 0.4438 0.9450
N ×8 at 0.2286 0.3594 0.0020
Volume 62.6 Å³ per formula unit, formation energy −450 kJ/mol

Al2S3
Space group P1 (No. 1), 120 atoms in the conventional cell
Cell: a = 6.980 Å, b = 7.026 Å, c = 51.864 Å, α = 89.67 °, β = 89.76 °, γ = 60.32 °
Al: neighbours 4 to 6 S at 2.17–2.80 Å
S: neighbours 2 to 4 Al at 2.17–2.80 Å, 0 to 1 S at 2.13–2.16 Å
Volume 92.1 Å³ per formula unit, formation energy −567 kJ/mol

Ca3V3As4O16
Space group P2_1/c (No. 14), 52 atoms in the conventional cell
Cell: a = 8.932 Å, b = 5.167 Å, c = 17.191 Å, β = 115.79 °
Ca ×4 at 0.7186 0.5224 0.7328
Ca ×2 at 0.0000 0.5000 0.0000
V ×4 at 0.7805 0.4637 0.1214
V ×2 at 0.5000 0.0000 0.0000
As ×4 at 0.9564 0.0249 0.8471
As ×4 at 0.5603 0.4736 0.8982
O ×4 at 0.1955 0.4736 0.7537
O ×4 at 0.2663 0.9433 0.5100
O ×4 at 0.5851 0.4138 0.8112
O ×4 at 0.8635 0.4148 0.6500
O ×4 at 0.4544 0.7499 0.3967
O ×4 at 0.9027 0.6296 0.4151
O ×4 at 0.4168 0.2593 0.9023
O ×4 at 0.0193 0.6474 0.1387
Volume 357.2 Å³ per formula unit, formation energy −5516 kJ/mol